# Relaxed crystal structures (computed, machine-learned potential, ±3 kJ/mol per atom)

PNCl2
Space group P2_12_12_1 (No. 19), 80 atoms in the conventional cell
Cell: a = 6.016 Å, b = 15.069 Å, c = 19.123 Å
P ×4; neighbours 2 N at 1.55–1.57 Å, 2 Cl at 2.00 Å
P ×4; neighbours 2 N at 1.55 Å, 2 Cl at 1.99 Å
P ×4; neighbours 2 N at 1.56 Å, 2 Cl at 1.99–2.00 Å
P ×4; neighbours 2 N at 1.55–1.57 Å, 2 Cl at 2.00 Å
P ×4; neighbours 2 N at 1.55 Å, 2 Cl at 1.99 Å
N ×4; neighbours 2 P at 1.55 Å
N ×4; neighbours 2 P at 1.56 Å
N ×4; neighbours 2 P at 1.57 Å
N ×4; neighbours 2 P at 1.56 Å
N ×4; neighbours 2 P at 1.55 Å
Cl ×4; neighbours 1 P at 2.00 Å
Cl ×4; neighbours 1 P at 2.01 Å
Cl ×4; neighbours 1 P at 1.99 Å
Cl ×4; neighbours 1 P at 2.00 Å
Cl ×4; neighbours 1 P at 2.01 Å
Cl ×4; neighbours 1 P at 1.99 Å
Cl ×4; neighbours 1 P at 2.00 Å
Cl ×4; neighbours 1 P at 1.99 Å
Cl ×4; neighbours 1 P at 2.00 Å
Cl ×4; neighbours 1 P at 2.00 Å
Volume 86.7 Å³ per formula unit, formation energy -259 kJ/mol

---

P3NCl12
Space group P2_1/c (No. 14), 128 atoms in the conventional cell
Cell: a = 11.392 Å, b = 20.598 Å, c = 15.551 Å, β = 118.77 °
P ×4; neighbours 1 N at 1.56 Å, 3 Cl at 1.95 Å
P ×4; neighbours 1 N at 1.56 Å, 3 Cl at 1.95 Å
P ×4; neighbours 1 N at 1.55 Å, 3 Cl at 1.95–1.97 Å
P ×4; neighbours 1 N at 1.56 Å, 3 Cl at 1.95 Å
P ×4; neighbours 6 Cl at 2.12–2.16 Å
P ×4; neighbours 6 Cl at 2.12–2.16 Å
N ×4; neighbours 2 P at 1.56 Å
N ×4; neighbours 2 P at 1.55 Å
Cl ×4; neighbours 1 P at 2.12 Å
Cl ×4; neighbours 1 P at 1.96 Å
Cl ×4; neighbours 1 P at 1.97 Å
Cl ×4; neighbours 1 P at 1.96 Å
Cl ×4; neighbours 1 P at 1.96 Å
Cl ×4; neighbours 1 P at 2.14 Å
Cl ×4; neighbours 1 P at 2.13 Å
Cl ×4; neighbours 1 P at 2.15 Å
Cl ×4; neighbours 1 P at 1.96 Å
Cl ×4; neighbours 1 P at 1.96 Å
Cl ×4; neighbours 1 P at 2.13 Å
Cl ×4; neighbours 1 P at 2.15 Å
Cl ×4; neighbours 1 P at 2.14 Å
Cl ×4; neighbours 1 P at 1.96 Å
Cl ×4; neighbours 1 P at 2.16 Å
Cl ×4; neighbours 1 P at 1.95 Å
Cl ×4; neighbours 1 P at 1.95 Å
Cl ×4; neighbours 1 P at 2.12 Å
Cl ×4; neighbours 1 P at 1.95 Å
Cl ×4; neighbours 1 P at 2.14 Å
Cl ×4; neighbours 1 P at 2.13 Å
Cl ×4; neighbours 1 P at 1.95 Å
Cl ×4; neighbours 1 P at 2.16 Å
Cl ×4; neighbours 1 P at 1.96 Å
Volume 399.8 Å³ per formula unit, formation energy -1160 kJ/mol

---

SbP2N3SCl10
Space group Pnma (No. 62), 68 atoms in the conventional cell
Cell: a = 12.551 Å, b = 17.146 Å, c = 7.713 Å
Sb ×4; neighbours 6 Cl at 2.36 Å
P ×4; neighbours 2 N at 1.56–1.65 Å, 2 Cl at 1.95 Å
P ×4; neighbours 2 N at 1.56–1.65 Å, 2 Cl at 1.96 Å
S ×4; neighbours 2 N at 1.54 Å
N ×4; neighbours 1 S at 1.54 Å, 1 P at 1.65 Å
N ×4; neighbours 2 P at 1.56 Å
N ×4; neighbours 1 S at 1.54 Å, 1 P at 1.65 Å
Cl ×8; neighbours 1 Sb at 2.36 Å
Cl ×8; neighbours 1 P at 1.95 Å
Cl ×8; neighbours 1 Sb at 2.38 Å
Cl ×8; neighbours 1 P at 1.96 Å
Cl ×8; neighbours 1 Sb at 2.37 Å
Volume 414.9 Å³ per formula unit, formation energy -928 kJ/mol